Crystal structures (calculated, ±1.2 kcal/mol per atom)

### GdI3O9
Space group P2_1/c (No. 14), 52 atoms in the conventional cell
Cell: a = 7.110 Å, b = 8.465 Å, c = 13.345 Å, β = 99.78 °
Gd ×4 at 0.1731 0.2460 0.1450; neighbours 8 O at 2.27–2.54 Å
I ×4 at 0.2703 0.0187 0.8916; neighbours 3 O at 1.80–1.82 Å
I ×4 at 0.8332 0.2101 0.3875; neighbours 3 O at 1.80 Å
I ×4 at 0.3300 0.9603 0.3590; neighbours 3 O at 1.78–1.81 Å
O ×4 at 0.3419 0.4685 0.7328; neighbours 1 I at 1.81 Å, 1 Gd at 2.37 Å
O ×4 at 0.1483 0.6893 0.8255; neighbours 1 I at 1.81 Å, 1 Gd at 2.45 Å
O ×4 at 0.0331 0.3314 0.9861; neighbours 1 I at 1.80 Å, 1 Gd at 2.30 Å
O ×4 at 0.3634 0.8298 0.5473; neighbours 1 I at 1.80 Å
O ×4 at 0.8409 0.0300 0.3156; neighbours 1 I at 1.81 Å, 1 Gd at 2.47 Å
O ×4 at 0.0217 0.9737 0.8879; neighbours 1 I at 1.80 Å, 1 Gd at 2.32 Å
O ×4 at 0.7660 0.7926 0.1740; neighbours 1 I at 1.82 Å, 1 Gd at 2.41 Å
O ×4 at 0.3226 0.4255 0.5232; neighbours 1 I at 1.80 Å, 1 Gd at 2.54 Å
O ×4 at 0.4704 0.1698 0.6311; neighbours 1 I at 1.78 Å, 1 Gd at 2.27 Å
Volume 197.9 Å³ per formula unit, formation energy -327 kcal/mol

---

### GdIrIn
Space group P-62m (No. 189), 9 atoms in the conventional cell
Cell: a = 7.408 Å, c = 3.985 Å
Gd ×3 at 0.4081 0.4081 0.0000; neighbours 5 Ir at 3.00–3.02 Å, 6 In at 3.20–3.31 Å, 6 Gd at 3.89–3.98 Å
In ×3 at 0.0000 0.2538 0.5000; neighbours 4 Ir at 2.74–2.81 Å, 6 Gd at 3.20–3.31 Å, 2 In at 3.26 Å
Ir ×1 at 0.0000 0.0000 0.0000; neighbours 6 In at 2.74 Å, 3 Gd at 3.02 Å
Ir ×2 at 0.3333 0.6667 0.5000; neighbours 3 In at 2.81 Å, 6 Gd at 3.00 Å
Volume 63.1 Å³ per formula unit, formation energy -51 kcal/mol
Same arrangement of atoms: HoPtSn, YbIrSn, NpIrSn, MgGdAu

---

### Gd4IrIn
Space group F-43m (No. 216), 96 atoms in the conventional cell
Cell: a = 13.688 Å
Gd ×24 at 0.5000 0.5000 0.6898; neighbours 2 In at 3.27 Å, 10 Gd at 3.47–3.67 Å, 2 Ir at 3.47 Å
Gd ×24 at 0.7500 0.7500 0.0570; neighbours 2 Ir at 2.82 Å, 2 In at 3.47 Å, 10 Gd at 3.61–3.74 Å
Gd ×16 at 0.5990 0.5990 0.9010; neighbours 3 Ir at 2.86 Å, 3 In at 3.46 Å, 9 Gd at 3.47–3.83 Å
In ×16 at 0.8317 0.8317 0.6683; neighbours 3 In at 3.16 Å, 9 Gd at 3.27–3.47 Å
Ir ×16 at 0.8907 0.8907 0.1093; neighbours 9 Gd at 2.82–3.47 Å
Volume 160.3 Å³ per formula unit, formation energy -77 kcal/mol
Same arrangement of atoms: MgEr4Rh, MgSm4Ir, MgDy4Ru, Ce4IrCd

---

### Li2GdIn
Space group Fm-3m (No. 225), 16 atoms in the conventional cell
Cell: a = 6.830 Å
Li ×8 at 0.2500 0.2500 0.7500; neighbours 4 In at 2.96 Å, 4 Gd at 2.96 Å
Gd ×4 at 0.0000 0.5000 0.0000; neighbours 8 Li at 2.96 Å, 6 In at 3.41 Å, 12 Gd at 4.83 Å
In ×4 at 0.5000 0.5000 0.0000; neighbours 8 Li at 2.96 Å, 6 Gd at 3.41 Å
Volume 79.6 Å³ per formula unit, formation energy -32 kcal/mol
Same arrangement of atoms: NaLaAu2

---

### MgGd2In
Space group Fm-3m (No. 225), 16 atoms in the conventional cell
Cell: a = 7.522 Å
Gd ×8 at 0.7500 0.2500 0.7500; neighbours 4 In at 3.26 Å, 4 Mg at 3.26 Å, 6 Gd at 3.76 Å
Mg ×4 at 0.5000 0.0000 0.5000; neighbours 8 Gd at 3.26 Å
In ×4 at 0.5000 0.5000 0.5000; neighbours 8 Gd at 3.26 Å
Volume 106.4 Å³ per formula unit, formation energy -37 kcal/mol
Same arrangement of atoms: Nd2IrAu, Ho2RuZn, NaSr2Cd, LiLu2Pt

---

### MgGd6In2O12
Space group P1 (No. 1), 21 atoms in the conventional cell
Cell: a = 6.711 Å, b = 6.789 Å, c = 6.956 Å, α = 91.37 °, β = 91.47 °, γ = 93.13 °
Gd ×1 at 0.7424 0.4584 0.9269; neighbours 6 O at 2.28–2.41 Å
Gd ×1 at 0.4685 0.9425 0.7552; neighbours 6 O at 2.25–2.55 Å
Gd ×1 at 0.0510 0.2127 0.5731; neighbours 6 O at 2.21–2.49 Å
Gd ×1 at 0.8884 0.7368 0.4086; neighbours 6 O at 2.21–2.51 Å
Gd ×1 at 0.5405 0.0687 0.2530; neighbours 6 O at 2.18–2.52 Å
Gd ×1 at 0.2576 0.5527 0.1037; neighbours 6 O at 2.18–2.53 Å
Mg ×1 at 0.1573 0.6180 0.7014; neighbours 4 O at 1.92–2.03 Å
In ×1 at 0.0267 0.0416 0.0525; neighbours 5 O at 2.33–2.83 Å
In ×1 at 0.4985 0.4832 0.5037; neighbours 6 O at 2.12–2.24 Å
O ×1 at 0.0709 0.4034 0.8589; neighbours 1 Mg at 1.92 Å, 3 Gd at 2.27–2.34 Å, 1 In at 2.83 Å
O ×1 at 0.6998 0.1230 0.9337; neighbours 3 Gd at 2.25–2.52 Å, 1 In at 2.42 Å
O ×1 at 0.4429 0.5892 0.7933; neighbours 1 Mg at 2.03 Å, 1 In at 2.17 Å, 3 Gd at 2.41–2.53 Å
O ×1 at 0.1018 0.8870 0.6537; neighbours 1 Mg at 1.92 Å, 3 Gd at 2.33–2.55 Å
O ×1 at 0.8004 0.4683 0.5958; neighbours 1 In at 2.12 Å, 3 Gd at 2.32–2.49 Å
O ×1 at 0.3935 0.1828 0.5387; neighbours 1 In at 2.14 Å, 3 Gd at 2.31–2.37 Å
O ×1 at 0.5686 0.8006 0.4700; neighbours 1 In at 2.20 Å, 3 Gd at 2.26–2.40 Å
O ×1 at 0.1754 0.5165 0.4315; neighbours 1 Mg at 1.99 Å, 1 In at 2.24 Å, 3 Gd at 2.37–2.51 Å
O ×1 at 0.8634 0.0613 0.3436; neighbours 3 Gd at 2.21–2.27 Å, 1 In at 2.33 Å
O ×1 at 0.5448 0.4128 0.2024; neighbours 1 In at 2.17 Å, 3 Gd at 2.29–2.38 Å
O ×1 at 0.3784 0.8530 0.0624; neighbours 3 Gd at 2.18–2.32 Å, 1 In at 2.75 Å
O ×1 at 0.9391 0.6975 0.0980; neighbours 3 Gd at 2.21–2.40 Å, 1 In at 2.41 Å
Volume 316.2 Å³ per formula unit, formation energy -1504 kcal/mol

---

### GdNi9In2
Space group P4/mbm (No. 127), 24 atoms in the conventional cell
Cell: a = 8.194 Å, c = 4.805 Å
Gd ×2 at 0.0000 0.0000 0.0000; neighbours 16 Ni at 2.99–3.25 Å, 4 In at 3.24 Å, 2 Gd at 4.80 Å
In ×4 at 0.1244 0.6244 0.0000; neighbours 12 Ni at 2.60–2.81 Å, 1 In at 2.88 Å, 2 Gd at 3.24 Å
Ni ×2 at 0.0000 0.5000 0.5000; neighbours 8 Ni at 2.37–2.46 Å, 4 In at 2.80 Å
Ni ×8 at 0.2070 0.0649 0.5000; neighbours 8 Ni at 2.46–2.64 Å, 2 In at 2.81 Å, 2 Gd at 2.99 Å
Ni ×8 at 0.3238 0.8238 0.7519; neighbours 7 Ni at 2.37–2.51 Å, 3 In at 2.60–2.77 Å, 2 Gd at 3.25 Å
Volume 161.3 Å³ per formula unit, formation energy -71 kcal/mol
Same arrangement of atoms: EuNi9In2, LaNi9In2, PrCu9In2, SmNi9In2

---

### GdInO3
Space group Pnma (No. 62), 20 atoms in the conventional cell
Cell: a = 5.845 Å, b = 8.041 Å, c = 5.517 Å
Gd ×4 at 0.9346 0.7500 0.0212; neighbours 8 O at 2.26–2.91 Å
In ×4 at 0.5000 0.5000 0.0000; neighbours 6 O at 2.13–2.17 Å
O ×8 at 0.6920 0.5695 0.3124; neighbours 2 In at 2.13–2.15 Å, 3 Gd at 2.28–2.91 Å
O ×4 at 0.0615 0.7500 0.6351; neighbours 2 In at 2.17 Å, 2 Gd at 2.26–2.34 Å
Volume 64.8 Å³ per formula unit, formation energy -330 kcal/mol